## Relaxed crystal structure (calculated, ±3 kJ/mol per atom)

BaV2O7
Space group P2_12_12_1 (No. 19), 40 atoms in the conventional cell
Cell: a = 7.347 Å, b = 8.822 Å, c = 10.165 Å
Ba ×4 at 0.2298 0.8849 0.4898; neighbours 11 O at 2.72–3.24 Å
V ×4 at 0.0242 0.7644 0.1819; neighbours 4 O at 1.65–1.80 Å
V ×4 at 0.2637 0.4909 0.4950; neighbours 4 O at 1.64–1.81 Å
O ×4 at 0.1995 0.8809 0.1723; neighbours 1 V at 1.65 Å, 2 Ba at 2.82–3.24 Å
O ×4 at 0.9376 0.0853 0.3975; neighbours 2 V at 1.80 Å, 1 Ba at 2.93 Å
O ×4 at 0.9791 0.7343 0.3390; neighbours 1 V at 1.65 Å, 2 Ba at 2.74 Å
O ×4 at 0.3744 0.6177 0.4066; neighbours 1 V at 1.65 Å, 2 Ba at 2.72–2.82 Å
O ×4 at 0.3967 0.4171 0.0745; neighbours 1 V at 1.64 Å, 2 Ba at 2.84–2.95 Å
O ×4 at 0.8283 0.8434 0.1057; neighbours 2 V at 1.78 Å
O ×4 at 0.1617 0.8958 0.7808; neighbours 2 Ba at 2.98–3.00 Å
Volume 164.7 Å³ per formula unit, formation energy -2121 kJ/mol